Relaxed crystal structures (computed, ±0.05 eV per atom)

MgAu2Cd
Space group Fm-3m (No. 225), 16 atoms in the conventional cell
Cell: a = 6.552 Å
Mg ×4 at 0.0000 0.0000 0.5000; neighbours 8 Au at 2.84 Å, 6 Cd at 3.28 Å
Cd ×4 at 0.0000 0.0000 0.0000; neighbours 8 Au at 2.84 Å, 6 Mg at 3.28 Å
Au ×8 at 0.2500 0.7500 0.7500; neighbours 4 Mg at 2.84 Å, 4 Cd at 2.84 Å, 6 Au at 3.28 Å
Volume 70.3 Å³ per formula unit, formation energy -1.51 eV per formula unit

Mg2AuCd
Space group I4/mmm (No. 139), 8 atoms in the conventional cell
Cell: a = 4.711 Å, c = 6.637 Å
Mg ×4 at 0.0000 0.5000 0.2500; neighbours 4 Cd at 2.88 Å, 4 Au at 2.88 Å, 6 Mg at 3.32 Å
Cd ×2 at 0.0000 0.0000 0.0000; neighbours 8 Mg at 2.88 Å, 6 Au at 3.32 Å
Au ×2 at 0.5000 0.5000 0.0000; neighbours 8 Mg at 2.88 Å, 6 Cd at 3.32 Å
Volume 73.6 Å³ per formula unit, formation energy -1.26 eV per formula unit

MnAu2Cd
Space group Cm (No. 8), 8 atoms in the conventional cell
Cell: a = 9.562 Å, b = 3.238 Å, c = 4.640 Å, β = 105.69 °
Mn ×2 at 0.6320 0.0000 0.7797; neighbours 7 Au at 2.76–2.86 Å, 4 Cd at 2.97–3.43 Å, 2 Mn at 3.24 Å
Cd ×2 at 0.3731 0.5000 0.4784; neighbours 7 Au at 2.82–2.84 Å, 4 Mn at 2.97–3.43 Å, 2 Cd at 3.24 Å
Au ×2 at 0.6230 0.5000 0.2669; neighbours 4 Mn at 2.80–2.86 Å, 3 Cd at 2.82–2.83 Å, 5 Au at 2.91–3.24 Å
Au ×2 at 0.3723 0.0000 0.9750; neighbours 3 Mn at 2.76–2.86 Å, 4 Cd at 2.82–2.84 Å, 5 Au at 2.91–3.24 Å
Volume 69.2 Å³ per formula unit, formation energy -0.72 eV per formula unit

Na6Au7Cd16
Space group Fm-3m (No. 225), 116 atoms in the conventional cell
Cell: a = 13.512 Å
Na ×24 at 0.2097 0.5000 0.5000; neighbours 8 Cd at 3.19–3.25 Å, 4 Au at 3.42 Å, 4 Na at 4.01 Å
Cd ×32 at 0.8809 0.6191 0.1191; neighbours 4 Au at 2.79–2.97 Å, 6 Cd at 3.05–3.22 Å, 3 Na at 3.25 Å
Cd ×32 at 0.8362 0.8362 0.1638; neighbours 3 Au at 2.76 Å, 6 Cd at 3.05–3.29 Å, 3 Na at 3.19 Å
Au ×4 at 0.0000 0.0000 0.5000; neighbours 8 Cd at 2.79 Å
Au ×24 at 0.2500 0.2500 0.0000; neighbours 8 Cd at 2.76–2.97 Å, 4 Na at 3.42 Å
Volume 616.8 Å³ per formula unit, formation energy -6.12 eV per formula unit